Relaxed crystal structures (computed, machine-learned potential, ±0.05 eV/atom)

### Er3Al5O12
Space group Ia-3d (No. 230), 160 atoms in the conventional cell
Cell: a = 11.934 Å
Er ×24 at 0.2500 0.3750 0.5000
Al ×24 at 0.7500 0.1250 0.0000
Al ×16 at 0.0000 0.5000 0.0000
O ×96 at 0.8015 0.2804 0.6009
Volume 212.5 Å³ per formula unit, formation energy -3.720 eV/atom

### ErAlO3
Space group Pm-3m (No. 221), 5 atoms in the conventional cell
Cell: a = 3.655 Å
Er ×1 at 0.0000 0.0000 0.0000
Al ×1 at 0.5000 0.5000 0.5000
O ×3 at 0.5000 0.5000 0.0000
Volume 48.8 Å³ per formula unit, formation energy -3.622 eV/atom

### Er3Os4Al12
Space group P6_3/mmc (No. 194), 38 atoms in the conventional cell
Cell: a = 8.748 Å, c = 9.472 Å
Er ×6 at 0.3864 0.1932 0.7500
Al ×4 at 0.6667 0.3333 0.5188
Al ×12 at 0.3265 0.1633 0.0750
Al ×6 at 0.1224 0.5612 0.7500
Al ×2 at 0.0000 0.0000 0.7500
Os ×6 at 0.0000 0.5000 0.5000
Os ×2 at 0.0000 0.0000 0.5000
Volume 313.8 Å³ per formula unit, formation energy -0.602 eV/atom

### ErPdAl
Space group Pnma (No. 62), 12 atoms in the conventional cell
Cell: a = 6.799 Å, b = 4.365 Å, c = 7.703 Å
Er ×4 at 0.5305 0.7500 0.3188
Al ×4 at 0.6452 0.7500 0.9371
Pd ×4 at 0.7712 0.7500 0.6176
Volume 57.2 Å³ per formula unit, formation energy -0.935 eV/atom

Relaxed crystal structures (±1.2 kcal/mol per atom)

### Er4AlSi3
Space group Pmmm (No. 47), 8 atoms in the conventional cell
Cell: a = 3.238 Å, b = 3.926 Å, c = 12.998 Å
Er ×2 at 0.5000 0.0000 0.1307; neighbours 4 Si at 2.95 Å, 4 Al at 3.06 Å, 10 Er at 3.19–4.69 Å
Er ×2 at 0.5000 0.0000 0.3758; neighbours 8 Si at 3.01–3.05 Å, 10 Er at 3.19–4.57 Å
Al ×1 at 0.0000 0.5000 0.0000; neighbours 8 Er at 3.06 Å
Si ×2 at 0.0000 0.5000 0.2458; neighbours 8 Er at 2.95–3.05 Å
Si ×1 at 0.0000 0.5000 0.5000; neighbours 8 Er at 3.01 Å
Volume 165.2 Å³ per formula unit, formation energy -97 kcal/mol

### ErAlSi
Space group Cmcm (No. 63), 12 atoms in the conventional cell
Cell: a = 3.950 Å, b = 10.126 Å, c = 5.646 Å
Er ×4 at 0.0000 0.3056 0.7500; neighbours 5 Si at 2.85–3.00 Å, 6 Al at 3.13–3.40 Å, 6 Er at 3.62–3.95 Å
Al ×4 at 0.0000 0.0000 0.5000; neighbours 4 Si at 2.64 Å, 2 Al at 2.82 Å, 6 Er at 3.13–3.40 Å
Si ×4 at 0.5000 0.1020 0.7500; neighbours 4 Al at 2.64 Å, 5 Er at 2.85–3.00 Å
Volume 56.5 Å³ per formula unit, formation energy -46 kcal/mol

### ErAl2Si2
Space group P-3m1 (No. 164), 5 atoms in the conventional cell
Cell: a = 4.160 Å, c = 6.478 Å
Er ×1 at 0.0000 0.0000 0.0000; neighbours 6 Si at 2.92 Å, 6 Al at 3.32 Å, 6 Er at 4.16 Å
Al ×2 at 0.3333 0.6667 0.6452; neighbours 4 Si at 2.49–2.53 Å, 3 Er at 3.32 Å
Si ×2 at 0.3333 0.6667 0.2555; neighbours 4 Al at 2.49–2.53 Å, 3 Er at 2.92 Å
Volume 97.1 Å³ per formula unit, formation energy -46 kcal/mol
Same arrangement of atoms: PrAl2Si2

### Er6Ta4Al43
Space group P6_3/mcm (No. 193), 106 atoms in the conventional cell
Cell: a = 11.019 Å, c = 17.680 Å
Er ×12 at 0.0000 0.4700 0.0963; neighbours 15 Al at 3.03–3.44 Å, 1 Er at 3.47 Å, 1 Ta at 3.48 Å
Ta ×2 at 0.0000 0.0000 0.0000; neighbours 12 Al at 2.68–2.88 Å
Ta ×6 at 0.0000 0.2727 0.2500; neighbours 10 Al at 2.61–2.75 Å, 2 Er at 3.48 Å
Al ×12 at 0.5934 0.4445 0.2500; neighbours 1 Ta at 2.70 Å, 7 Al at 2.73–2.86 Å, 2 Er at 3.07 Å
Al ×12 at 0.0000 0.8408 0.6148; neighbours 2 Ta at 2.68 Å, 7 Al at 2.74–2.93 Å, 1 Er at 3.44 Å
Al ×12 at 0.4943 0.2471 0.0000; neighbours 6 Al at 2.72–2.85 Å, 4 Er at 3.11–3.40 Å
Al ×6 at 0.0000 0.8515 0.2500; neighbours 2 Ta at 2.61 Å, 10 Al at 2.83–2.93 Å
Al ×8 at 0.6667 0.3333 0.1247; neighbours 9 Al at 2.70–2.84 Å, 3 Er at 3.24 Å
Al ×12 at 0.0000 0.7430 0.0296; neighbours 9 Al at 2.72–3.02 Å, 1 Ta at 2.88 Å, 2 Er at 3.23 Å
Al ×24 at 0.3961 0.2370 0.1615; neighbours 6 Al at 2.70–2.86 Å, 1 Ta at 2.75 Å, 2 Er at 3.03–3.31 Å
Volume 929.5 Å³ per formula unit, formation energy -408 kcal/mol
Same arrangement of atoms: Er6Nb4Al43, Nd6W4Al43, U6Ta4Al43, Y6Nb4Al43